Relaxed crystal structure (computed, ±5 kJ/mol per atom)

### Dy2Mn12Ga5
Space group Cmcm (No. 63), 76 atoms in the conventional cell
Cell: a = 8.807 Å, b = 15.270 Å, c = 8.724 Å
Dy ×4 at 0.0000 0.5007 0.2500
Dy ×4 at 0.0000 0.8347 0.7500
Mn ×8 at 0.1514 0.6773 0.2500
Mn ×8 at 0.1600 0.9863 0.2500
Mn ×8 at 0.6828 0.8357 0.2500
Mn ×16 at 0.7371 0.9206 0.5088
Mn ×8 at 0.0000 0.6590 0.5072
Ga ×8 at 0.0000 0.8332 0.3932
Ga ×8 at 0.2500 0.7500 0.5000
Ga ×4 at 0.0000 0.0000 0.5000
Volume 293.3 Å³ per formula unit, formation energy -203 kJ/mol